## Relaxed crystal structures (calculated, machine-learned potential, ±3 kJ/mol per atom)

### K2PtN4O10
Space group P-1 (No. 2), 17 atoms in the conventional cell
Cell: a = 5.783 Å, b = 6.697 Å, c = 7.851 Å, α = 107.88 °, β = 99.81 °, γ = 112.72 °
K ×2 at 0.6037 0.3481 0.2181; neighbours 8 O at 2.59–3.12 Å
Pt ×1 at 0.0000 0.0000 0.5000; neighbours 2 O at 2.03 Å, 2 N at 2.04 Å
N ×2 at 0.3543 0.0713 0.6719; neighbours 1 O at 1.17 Å, 1 Pt at 2.04 Å
N ×2 at 0.0555 0.8628 0.1262; neighbours 3 O at 1.23–1.30 Å
O ×2 at 0.8299 0.9690 0.7031; neighbours 1 N at 1.30 Å, 1 Pt at 2.03 Å, 1 K at 2.90 Å
O ×2 at 0.5423 0.2375 0.6874; neighbours 1 N at 1.17 Å, 1 K at 3.12 Å
O ×2 at 0.8361 0.6952 0.0835; neighbours 1 N at 1.23 Å, 2 K at 2.81–3.02 Å
O ×2 at 0.1787 0.8871 0.0146; neighbours 1 N at 1.23 Å, 2 K at 2.81 Å
O ×2 at 0.0796 0.5281 0.4495; neighbours 1 O at 1.34 Å, 2 K at 2.59 Å
Volume 252.1 Å³ per formula unit, formation energy -628 kJ/mol

### K5Pt4N9O24
Space group P-1 (No. 2), 84 atoms in the conventional cell
Cell: a = 9.655 Å, b = 9.796 Å, c = 15.139 Å, α = 93.69 °, β = 102.27 °, γ = 116.75 °
K ×2 at 0.7386 0.0390 0.4417; neighbours 9 O at 2.74–3.05 Å
K ×2 at 0.0332 0.2728 0.7223; neighbours 10 O at 2.63–3.44 Å
K ×2 at 0.7487 0.0703 0.9745; neighbours 10 O at 2.66–3.50 Å
K ×2 at 0.3875 0.3013 0.9117; neighbours 10 O at 2.64–3.41 Å
K ×2 at 0.4409 0.3878 0.3849; neighbours 10 O at 2.68–3.48 Å
Pt ×2 at 0.0912 0.4271 0.3742; neighbours 2 N at 1.99 Å, 2 O at 2.03 Å
Pt ×2 at 0.0243 0.1401 0.2568; neighbours 3 O at 1.94–2.04 Å, 2 N at 2.00–2.02 Å
Pt ×2 at 0.0841 0.4322 0.1527; neighbours 2 N at 1.98 Å, 2 O at 2.04 Å
Pt ×2 at 0.7819 0.2637 0.2205; neighbours 3 N at 2.02–2.04 Å, 3 O at 2.02–2.04 Å
N ×2 at 0.7230 0.3580 0.5863; neighbours 2 O at 1.23 Å, 1 Pt at 2.00 Å
N ×2 at 0.1544 0.3649 0.4923; neighbours 2 O at 1.23 Å, 1 Pt at 1.99 Å
N ×2 at 0.1111 0.0679 0.3667; neighbours 2 O at 1.23 Å, 1 Pt at 2.02 Å
N ×2 at 0.1606 0.1137 0.1815; neighbours 2 O at 1.22 Å, 1 Pt at 2.00 Å
N ×2 at 0.1664 0.3710 0.0558; neighbours 2 O at 1.23 Å, 1 Pt at 1.99 Å
N ×2 at 0.7918 0.3466 0.8564; neighbours 2 O at 1.24 Å, 1 Pt at 1.98 Å
N ×2 at 0.6828 0.3349 0.3055; neighbours 2 O at 1.23 Å, 1 Pt at 2.02 Å
N ×2 at 0.6676 0.3323 0.1176; neighbours 2 O at 1.22 Å, 1 Pt at 2.04 Å
N ×2 at 0.6077 0.0394 0.1881; neighbours 2 O at 1.22 Å, 1 Pt at 2.02 Å
O ×2 at 0.9178 0.2102 0.1529; neighbours 3 Pt at 2.02–2.04 Å, 1 K at 2.73 Å
O ×2 at 0.9896 0.4708 0.2551; neighbours 3 Pt at 2.03–2.05 Å, 1 K at 2.63 Å
O ×2 at 0.9018 0.2098 0.3266; neighbours 3 Pt at 2.02–2.04 Å, 1 K at 2.74 Å
O ×2 at 0.7472 0.2449 0.5891; neighbours 1 N at 1.23 Å, 2 K at 2.87–2.94 Å
O ×2 at 0.5839 0.3390 0.5593; neighbours 1 N at 1.24 Å, 2 K at 2.88 Å
O ×2 at 0.2829 0.3609 0.5180; neighbours 1 N at 1.24 Å, 2 K at 2.70–2.73 Å
O ×2 at 0.0559 0.3239 0.5381; neighbours 1 N at 1.23 Å, 2 K at 2.90–3.03 Å
O ×2 at 0.9813 0.9946 0.5863; neighbours 1 N at 1.23 Å, 3 K at 2.98–3.09 Å
O ×2 at 0.2479 0.0810 0.3861; neighbours 1 N at 1.24 Å, 3 K at 2.74–3.31 Å
O ×2 at 0.0963 0.0506 0.1010; neighbours 1 N at 1.22 Å, 1 K at 2.66 Å
O ×2 at 0.3074 0.1732 0.2158; neighbours 1 N at 1.23 Å, 2 K at 2.85–3.40 Å
O ×2 at 0.0704 0.2909 0.9819; neighbours 1 N at 1.23 Å, 2 K at 2.85–3.41 Å
O ×2 at 0.3113 0.4078 0.0706; neighbours 1 N at 1.24 Å, 2 K at 2.92–2.96 Å
O ×2 at 0.7142 0.3099 0.9142; neighbours 1 N at 1.24 Å, 2 K at 2.70–3.11 Å
O ×2 at 0.8079 0.2472 0.8117; neighbours 1 N at 1.24 Å, 2 K at 2.72–3.11 Å
O ×2 at 0.6672 0.4510 0.2943; neighbours 1 N at 1.23 Å, 2 K at 2.68–3.02 Å
O ×2 at 0.6509 0.2692 0.3704; neighbours 1 N at 1.23 Å, 2 K at 2.79–2.93 Å
O ×2 at 0.7251 0.4717 0.1162; neighbours 1 N at 1.22 Å, 2 K at 2.90–3.04 Å
O ×2 at 0.5406 0.2356 0.0631; neighbours 1 N at 1.23 Å, 3 K at 2.73–3.50 Å
O ×2 at 0.4461 0.0271 0.7523; neighbours 1 N at 1.22 Å, 1 K at 2.95 Å
O ×2 at 0.5740 0.9732 0.1087; neighbours 1 N at 1.23 Å, 3 K at 2.85–2.92 Å
O ×2 at 0.3669 0.2593 0.6867; neighbours 1 O at 1.21 Å, 4 K at 3.02–3.48 Å
O ×2 at 0.4947 0.3561 0.7373; neighbours 1 O at 1.21 Å, 2 K at 3.03–3.13 Å
O ×2 at 0.1354 0.0766 0.7887; neighbours 1 Pt at 1.94 Å, 2 K at 2.64–2.69 Å
Volume 614.1 Å³ per formula unit, formation energy -2440 kJ/mol

### K2PtN4O10
Space group P-1 (No. 2), 17 atoms in the conventional cell
Cell: a = 6.186 Å, b = 6.942 Å, c = 7.235 Å, α = 61.71 °, β = 78.64 °, γ = 81.15 °
K ×2 at 0.0859 0.3419 0.8332; neighbours 10 O at 2.69–3.27 Å
Pt ×1 at 0.5000 0.0000 0.5000; neighbours 4 N at 2.02 Å
N ×2 at 0.6687 0.1632 0.2072; neighbours 2 O at 1.23 Å, 1 Pt at 2.02 Å
N ×2 at 0.2237 0.1823 0.3900; neighbours 2 O at 1.23 Å, 1 Pt at 2.02 Å
O ×2 at 0.7485 0.0672 0.0999; neighbours 1 N at 1.24 Å, 2 K at 2.71–2.80 Å
O ×2 at 0.6927 0.3606 0.1345; neighbours 1 N at 1.23 Å, 2 K at 2.77–2.96 Å
O ×2 at 0.1687 0.1902 0.2318; neighbours 1 N at 1.23 Å, 2 K at 2.69–3.24 Å
O ×2 at 0.1120 0.2898 0.4763; neighbours 1 N at 1.24 Å, 2 K at 2.74–2.78 Å
O ×2 at 0.4625 0.5781 0.4268; neighbours 1 O at 1.21 Å, 2 K at 3.01–3.27 Å
Volume 267.5 Å³ per formula unit, formation energy -969 kJ/mol

### K3RhN6O12
Space group P1 (No. 1), 22 atoms in the conventional cell
Cell: a = 6.569 Å, b = 8.153 Å, c = 8.659 Å, α = 98.98 °, β = 102.29 °, γ = 113.26 °
K ×1 at 0.2239 0.9390 0.3732; neighbours 6 O at 2.61–3.26 Å, 3 N at 3.00–3.20 Å
K ×1 at 0.2022 0.7501 0.8783; neighbours 7 O at 2.61–3.10 Å, 1 N at 2.94 Å
K ×1 at 0.8477 0.4236 0.2597; neighbours 7 O at 2.63–3.55 Å, 3 N at 2.89–3.35 Å
Rh ×1 at 0.1541 0.1586 0.0719; neighbours 3 N at 1.71–1.88 Å
N ×1 at 0.0904 0.2736 0.9086; neighbours 1 O at 1.17 Å, 1 Rh at 1.88 Å
N ×1 at 0.9647 0.1134 0.1870; neighbours 1 Rh at 1.72 Å, 2 K at 2.94–3.00 Å
N ×1 at 0.5153 0.1985 0.7374; neighbours 1 N at 1.10 Å, 1 K at 3.20 Å
N ×1 at 0.5515 0.6526 0.1984; neighbours 2 O at 1.20–1.36 Å
N ×1 at 0.3921 0.1153 0.1129; neighbours 1 Rh at 1.71 Å, 3 K at 2.89–3.03 Å
N ×1 at 0.6261 0.3077 0.8514; neighbours 1 N at 1.10 Å, 1 K at 3.35 Å
O ×1 at 0.3779 0.6487 0.2620; neighbours 1 N at 1.36 Å, 1 O at 1.41 Å, 2 K at 3.02–3.23 Å
O ×1 at 0.0671 0.7117 0.5473; neighbours 1 O at 1.34 Å, 3 K at 2.61–2.79 Å
O ×1 at 0.7201 0.7467 0.7615; neighbours 1 O at 1.20 Å, 1 K at 3.10 Å
O ×1 at 0.4455 0.3904 0.4830; neighbours 1 O at 1.21 Å, 2 K at 3.26–3.55 Å
O ×1 at 0.6048 0.8305 0.7463; neighbours 1 O at 1.20 Å, 1 K at 2.98 Å
O ×1 at 0.9559 0.5496 0.5789; neighbours 1 O at 1.34 Å, 2 K at 2.61–2.63 Å
O ×1 at 0.1342 0.3461 0.8051; neighbours 1 N at 1.17 Å, 1 K at 3.08 Å
O ×1 at 0.2957 0.4241 0.5186; neighbours 1 O at 1.21 Å, 1 K at 3.30 Å
O ×1 at 0.1879 0.6558 0.1555; neighbours 1 O at 1.41 Å, 3 K at 2.64–2.73 Å
O ×1 at 0.8690 0.0109 0.5167; neighbours 1 O at 1.20 Å, 1 K at 3.07 Å
O ×1 at 0.7475 0.0874 0.4862; neighbours 1 O at 1.20 Å, 2 K at 3.03–3.55 Å
O ×1 at 0.5263 0.6658 0.0602; neighbours 1 N at 1.20 Å, 1 K at 2.75 Å
Volume 401.2 Å³ per formula unit, formation energy -90 kJ/mol

### K4RuN6O12
Space group R-3 (No. 148), 69 atoms in the conventional cell
Cell: a = 7.346 Å, c = 22.140 Å
K ×6 at 0.0000 0.0000 0.6193; neighbours 9 O at 2.80–3.05 Å
K ×6 at 0.6667 0.3333 0.5232; neighbours 9 O at 2.80–2.83 Å
Ru ×3 at 0.6667 0.3333 0.3333; neighbours 6 N at 2.05 Å
N ×18 at 0.5308 0.0747 0.3882; neighbours 2 O at 1.25 Å, 1 Ru at 2.05 Å
O ×18 at 0.6466 0.5869 0.4311; neighbours 1 N at 1.25 Å, 3 K at 2.82–3.05 Å
O ×18 at 0.6407 0.5699 0.6186; neighbours 1 N at 1.25 Å, 3 K at 2.80–2.93 Å
Volume 344.9 Å³ per formula unit, formation energy -1923 kJ/mol

### KRuN4O8
Space group P2_1/c (No. 14), 56 atoms in the conventional cell
Cell: a = 8.271 Å, b = 10.077 Å, c = 9.308 Å, β = 102.87 °
K ×4 at 0.2437 0.1623 0.5563; neighbours 10 O at 2.74–3.09 Å
Ru ×4 at 0.1615 0.9370 0.0761; neighbours 4 N at 1.79–2.11 Å, 2 O at 1.93–1.96 Å
N ×4 at 0.2649 0.7815 0.0751; neighbours 1 O at 1.13 Å, 1 Ru at 1.79 Å
N ×4 at 0.0419 0.8820 0.2456; neighbours 2 O at 1.23 Å, 1 Ru at 2.11 Å
N ×4 at 0.2891 0.0109 0.9208; neighbours 2 O at 1.23 Å, 1 Ru at 2.11 Å
N ×4 at 0.3496 0.0075 0.2489; neighbours 2 O at 1.23 Å, 1 Ru at 2.10 Å
O ×4 at 0.0416 0.1054 0.0636; neighbours 2 Ru at 1.93–1.96 Å, 1 K at 2.89 Å
O ×4 at 0.3322 0.6855 0.0676; neighbours 1 N at 1.13 Å
O ×4 at 0.9375 0.7934 0.2181; neighbours 1 N at 1.23 Å, 2 K at 2.87–2.97 Å
O ×4 at 0.0707 0.9396 0.3657; neighbours 1 N at 1.24 Å, 2 K at 3.02 Å
O ×4 at 0.3772 0.1099 0.9497; neighbours 1 N at 1.23 Å, 1 K at 2.82 Å
O ×4 at 0.2716 0.9523 0.8025; neighbours 1 N at 1.23 Å, 1 K at 3.09 Å
O ×4 at 0.4410 0.9284 0.3298; neighbours 1 N at 1.23 Å, 1 K at 2.74 Å
O ×4 at 0.3568 0.1275 0.2737; neighbours 1 N at 1.23 Å, 2 K at 2.93–3.00 Å
Volume 189.1 Å³ per formula unit, formation energy -632 kJ/mol

### KNSO4
Space group P2_12_12_1 (No. 19), 28 atoms in the conventional cell
Cell: a = 5.428 Å, b = 6.943 Å, c = 12.144 Å
K ×4 at 0.4840 0.2899 0.8471; neighbours 8 O at 2.68–3.14 Å
S ×4 at 0.9856 0.4745 0.6450; neighbours 3 O at 1.45 Å, 1 N at 1.84 Å
N ×4 at 0.9060 0.2428 0.5808; neighbours 1 O at 1.19 Å, 1 S at 1.84 Å
O ×4 at 0.7352 0.1686 0.6251; neighbours 1 N at 1.19 Å, 2 K at 2.91–3.14 Å
O ×4 at 0.8296 0.4950 0.7410; neighbours 1 S at 1.45 Å, 2 K at 2.68–2.87 Å
O ×4 at 0.2456 0.4527 0.6676; neighbours 1 S at 1.45 Å, 2 K at 2.77 Å
O ×4 at 0.9288 0.6095 0.5574; neighbours 1 S at 1.45 Å, 2 K at 2.69–2.82 Å
Volume 114.4 Å³ per formula unit, formation energy -796 kJ/mol

### K2N2SO5
Space group Pnma (No. 62), 40 atoms in the conventional cell
Cell: a = 9.828 Å, b = 7.964 Å, c = 6.991 Å
K ×8 at 0.6901 0.9875 0.0560; neighbours 9 O at 2.80–3.05 Å
S ×4 at 0.9956 0.7500 0.8533; neighbours 3 O at 1.44 Å, 1 N at 1.74 Å
N ×4 at 0.0333 0.7500 0.0958; neighbours 1 N at 1.29 Å, 1 O at 1.30 Å, 1 S at 1.74 Å
N ×4 at 0.9337 0.7500 0.2157; neighbours 1 O at 1.28 Å, 1 N at 1.29 Å
O ×4 at 0.8485 0.7500 0.8429; neighbours 1 S at 1.45 Å, 4 K at 2.87–2.92 Å
O ×8 at 0.0582 0.9023 0.7857; neighbours 1 S at 1.44 Å, 3 K at 2.80–3.05 Å
O ×4 at 0.1624 0.7500 0.1387; neighbours 1 N at 1.30 Å, 4 K at 2.86–2.89 Å
O ×4 at 0.9721 0.7500 0.3908; neighbours 1 N at 1.28 Å, 4 K at 2.87 Å
Volume 136.8 Å³ per formula unit, formation energy -1145 kJ/mol